Relaxed crystal structures (calculated, ±0.03 eV per atom)

### Tl3Ga9S13O2
Space group P-6 (No. 174), 27 atoms in the conventional cell
Cell: a = 9.539 Å, c = 7.384 Å
Tl ×1 at 0.0000 0.0000 0.5000
Tl ×1 at 0.6667 0.3333 0.0000
Tl ×1 at 0.6667 0.3333 0.5000
Ga ×6 at 0.4731 0.8926 0.2658
Ga ×3 at 0.7391 0.7863 0.0000
S ×6 at 0.3517 0.0419 0.2576
S ×3 at 0.0265 0.6714 0.5000
S ×3 at 0.6245 0.9508 0.0000
S ×1 at 0.0000 0.0000 0.0000
O ×2 at 0.3333 0.6667 0.7367
Volume 581.8 Å³ per formula unit, formation energy -26.83 eV per formula unit

### YGaS3O12
Space group P3 (No. 143), 102 atoms in the conventional cell
Cell: a = 8.302 Å, c = 23.412 Å
Y ×1 at 0.0000 0.0000 0.8523
Y ×1 at 0.6667 0.3333 0.9798
Y ×1 at 0.3333 0.6667 0.0275
Y ×1 at 0.3333 0.6667 0.5212
Y ×1 at 0.3333 0.6667 0.3162
Y ×1 at 0.3333 0.6667 0.8059
Ga ×1 at 0.0000 0.0000 0.3490
Ga ×1 at 0.0000 0.0000 0.6485
Ga ×1 at 0.0000 0.0000 0.1602
Ga ×1 at 0.6667 0.3333 0.6712
Ga ×1 at 0.6667 0.3333 0.1824
Ga ×1 at 0.6667 0.3333 0.4803
S ×3 at 0.2945 0.0253 0.2506
S ×3 at 0.2996 0.2742 0.7391
S ×3 at 0.9391 0.3109 0.5822
S ×3 at 0.9471 0.6342 0.0936
S ×3 at 0.6331 0.6764 0.9180
S ×3 at 0.6452 0.9819 0.4167
O ×3 at 0.2216 0.0651 0.3028
O ×3 at 0.2298 0.1664 0.7918
O ×3 at 0.7817 0.9297 0.6972
O ×3 at 0.7842 0.8547 0.2082
O ×3 at 0.8844 0.4055 0.6246
O ×3 at 0.8858 0.4810 0.1351
O ×3 at 0.4377 0.2863 0.0393
O ×3 at 0.4501 0.1611 0.5283
O ×3 at 0.5681 0.7361 0.9675
O ×3 at 0.5627 0.8794 0.4695
O ×3 at 0.0868 0.5920 0.3713
O ×3 at 0.1522 0.4305 0.8647
O ×3 at 0.0494 0.8471 0.4006
O ×3 at 0.9381 0.1635 0.9172
O ×3 at 0.8981 0.1256 0.6013
O ×3 at 0.9072 0.7777 0.1135
O ×3 at 0.7585 0.2044 0.7177
O ×3 at 0.7611 0.5566 0.2297
O ×3 at 0.5613 0.4755 0.9218
O ×3 at 0.7145 0.1804 0.4265
O ×3 at 0.2885 0.4350 0.0852
O ×3 at 0.2895 0.8616 0.5738
O ×3 at 0.3660 0.9009 0.2628
O ×3 at 0.3738 0.4718 0.7513
Volume 232.9 Å³ per formula unit, formation energy -35.33 eV per formula unit

### GaSbO4
Space group Cmmm (No. 65), 12 atoms in the conventional cell
Cell: a = 6.343 Å, b = 6.578 Å, c = 3.046 Å
Ga ×2 at 0.5000 0.0000 0.0000
Sb ×2 at 0.5000 0.5000 0.5000
O ×4 at 0.5000 0.3057 0.0000
O ×4 at 0.3061 0.0000 0.5000
Volume 63.5 Å³ per formula unit, formation energy -11.61 eV per formula unit

### Sr2GaSbO6
Space group Fm-3m (No. 225), 40 atoms in the conventional cell
Cell: a = 7.830 Å
Sr ×8 at 0.7500 0.2500 0.2500
Ga ×4 at 0.5000 0.5000 0.5000
Sb ×4 at 0.0000 0.0000 0.0000
O ×24 at 0.0000 0.2495 0.0000
Volume 120.0 Å³ per formula unit, formation energy -25.93 eV per formula unit
Same arrangement of atoms: Sr2ScBiO6, K2CuLaCl6, Ba2TmNbO6, Sr2MnReO6